# M5Si4, M = La, Ce, Pr and Nd, space group P4_12_12 (No. 92) (computed, machine-learned potential, ±1.2 kcal/mol per atom)

compound,a (Å),c (Å),volume per formula unit (Å³),formation energy (kcal/mol)
La5Si4,8.028,15.364,247.6,-151
Ce5Si4,7.909,14.831,231.9,-155
Pr5Si4,7.886,14.828,230.5,-160
Nd5Si4,7.842,14.693,225.9,-163

* * *

# E5Si3, E = V, Nb and Ta, space group P6_3/mcm (No. 193) (±5 kJ/mol per atom)

compound: V5Si3, Nb5Si3, Ta5Si3
a (Å): 7.103, 7.531, 7.473
c (Å): 4.831, 5.232, 5.230
volume per formula unit (Å³): 105.5, 128.5, 126.5
shortest distance from E (Å): 2.42, 2.60, 2.59
formation energy from the elements (kJ/mol): -406, -482, -435

* * *

# Polymorphs of Li4SiO4 (±6 kJ/mol)

1) P-1, 81.0 Å³ per formula unit, relative energy 0.0 kJ/mol; a = 4.975 Å, b = 4.980 Å, c = 7.449 Å, α = 82.7 °, β = 71.0 °, γ = 68.3 °
   Li: 4 to 5 O at 1.94–2.31 Å
   Si: 4 O at 1.61–1.65 Å
   O: 1 Si at 1.61–1.65 Å, 3 to 5 Li at 1.94–2.31 Å
2) P2_1, 81.1 Å³ per formula unit, relative energy 0.3 kJ/mol; a = 11.488 Å, b = 6.033 Å, c = 16.583 Å, β = 99.1 °
   Li: 4 to 5 O at 1.87–2.37 Å
   Si: 4 O at 1.60–1.68 Å
   O: 1 Si at 1.60–1.68 Å, 3 to 5 Li at 1.87–2.37 Å
3) P2_1/m, 81.0 Å³ per formula unit, relative energy 1.0 kJ/mol; a = 11.426 Å, b = 6.053 Å, c = 16.611 Å, β = 99.2 °
   Li: 3 to 6 O at 1.86–2.46 Å
   Si: 4 O at 1.59–1.68 Å
   O: 1 Si at 1.59–1.68 Å, 3 to 5 Li at 1.86–2.46 Å
4) P1, 83.0 Å³ per formula unit, relative energy 34.8 kJ/mol; a = 5.038 Å, b = 5.284 Å, c = 18.714 Å, α = 89.9 °, β = 89.5 °, γ = 88.0 °
   Li: 3 to 5 O at 1.83–2.48 Å
   Si: 4 O at 1.61–1.66 Å
   O: 1 Si at 1.61–1.66 Å, 3 to 5 Li at 1.83–2.48 Å

* * *

# Li5MSi2O8, M = V, Mn, Fe and Ni, space group C2 (No. 5) (±3 kJ/mol per atom)

| compound | a (Å) | b (Å) | c (Å) | β (°) | volume per formula unit (Å³) | M–O distance (Å) | formation energy from the elements (kJ/mol) |
| --- | --- | --- | --- | --- | --- | --- | --- |
| Li5VSi2O8 | 7.242 | 7.384 | 6.213 | 90.6 | 166.1 | 1.87 | −4185 |
| Li5MnSi2O8 | 7.129 | 7.437 | 6.223 | 92.0 | 164.9 | 1.85 | −4033 |
| Li5FeSi2O8 | 7.255 | 7.348 | 6.205 | 90.4 | 165.4 | 1.85 | −4034 |
| Li5NiSi2O8 | 7.207 | 7.290 | 6.208 | 90.4 | 163.1 | 1.82 | −3796 |

* * *

# Li3LSiO5, L = V, Mn, Fe, Co and Ni, space group Pna2_1 (No. 33) (±0.7 kcal/mol per atom)

- Li3VSiO5: a 5.447 Å, b 15.681 Å, c 4.788 Å, volume per formula unit 102.2 Å³, formation energy from the elements -611 kcal/mol
- Li3MnSiO5: a 5.375 Å, b 15.529 Å, c 4.891 Å, volume per formula unit 102.1 Å³, formation energy from the elements -577 kcal/mol
- Li3FeSiO5: a 5.379 Å, b 15.542 Å, c 4.867 Å, volume per formula unit 101.7 Å³, formation energy from the elements -576 kcal/mol
- Li3CoSiO5: a 5.395 Å, b 15.455 Å, c 4.832 Å, volume per formula unit 100.7 Å³, formation energy from the elements -542 kcal/mol
- Li3NiSiO5: a 5.338 Å, b 15.518 Å, c 4.828 Å, volume per formula unit 100.0 Å³, formation energy from the elements -522 kcal/mol

* * *

# Crystal structures (±1.2 kcal/mol per atom)

Li15Si4
Space group I-43d (No. 220), 76 atoms in the conventional cell
Cell: a = 10.583 Å
Li ×48 at 0.5967 0.1264 0.2132; neighbours 3 Si at 2.61–2.81 Å, 7 Li at 2.65–3.00 Å
Li ×12 at 0.7500 0.1250 0.0000; neighbours 8 Li at 2.73–2.78 Å, 4 Si at 2.86 Å
Si ×16 at 0.5417 0.0417 0.4583; neighbours 12 Li at 2.61–2.86 Å
Volume 296.4 Å³ per formula unit, formation energy -106 kcal/mol

Pd2AgSb
Space group P4/mmm (No. 123), 4 atoms in the conventional cell
Cell: a = 4.533 Å, c = 3.233 Å
Ag ×1 at 0.0000 0.0000 0.0000; neighbours 8 Pd at 2.78 Å, 4 Sb at 3.21 Å, 2 Ag at 3.23 Å
Sb ×1 at 0.5000 0.5000 0.0000; neighbours 8 Pd at 2.78 Å, 4 Ag at 3.21 Å, 2 Sb at 3.23 Å
Pd ×2 at 0.0000 0.5000 0.5000; neighbours 4 Sb at 2.78 Å, 4 Ag at 2.78 Å, 6 Pd at 3.21–3.23 Å
Volume 66.4 Å³ per formula unit, formation energy -30 kcal/mol
Same arrangement of atoms: Ti2MnPt, Ti2OsNi, Pd2CdTl, Hf2MnOs

Na6Mo10O33
Space group P-1 (No. 2), 49 atoms in the conventional cell
Cell: a = 7.543 Å, b = 8.039 Å, c = 12.057 Å, α = 71.32 °, β = 72.54 °, γ = 79.63 °
Na ×2 at 0.8990 0.6535 0.2156; neighbours 6 O at 2.26–2.74 Å
Na ×2 at 0.3765 0.6235 0.2406; neighbours 7 O at 2.27–3.01 Å
Na ×2 at 0.8611 0.1247 0.2373; neighbours 4 O at 2.42–2.54 Å
Mo ×2 at 0.2882 0.3900 0.0170; neighbours 6 O at 1.70–2.32 Å
Mo ×2 at 0.9515 0.2294 0.4922; neighbours 6 O at 1.70–2.29 Å
Mo ×2 at 0.4497 0.2268 0.4999; neighbours 6 O at 1.70–2.34 Å
Mo ×2 at 0.2803 0.9817 0.0278; neighbours 6 O at 1.71–2.71 Å
Mo ×2 at 0.3240 0.0706 0.3185; neighbours 6 O at 1.72–2.21 Å
O ×2 at 0.7062 0.5516 0.1344; neighbours 1 Mo at 1.72 Å, 2 Na at 2.35–2.49 Å
O ×2 at 0.2190 0.1861 0.4702; neighbours 3 Mo at 1.94–2.19 Å
O ×2 at 0.6084 0.0740 0.7680; neighbours 2 Mo at 1.72–2.71 Å, 1 Na at 2.42 Å
O ×2 at 0.2196 0.0079 0.8967; neighbours 1 Mo at 1.71 Å, 2 Na at 2.46–2.74 Å
O ×2 at 0.8549 0.8176 0.9228; neighbours 2 Mo at 1.91–1.97 Å, 1 Na at 2.42 Å
O ×2 at 0.0620 0.6161 0.6414; neighbours 1 Mo at 1.71 Å, 1 Na at 2.33 Å
O ×2 at 0.6689 0.7216 0.3691; neighbours 1 Mo at 1.70 Å, 1 Na at 2.26 Å
O ×2 at 0.3012 0.8383 0.4794; neighbours 3 Mo at 1.93–2.21 Å
O ×2 at 0.0612 0.0335 0.3787; neighbours 3 Mo at 1.94–2.29 Å, 1 Na at 2.46 Å
O ×2 at 0.4867 0.4234 0.3924; neighbours 1 Mo at 1.70 Å, 1 Na at 2.27 Å
O ×2 at 0.1528 0.8202 0.1383; neighbours 1 Mo at 1.72 Å, 2 Na at 2.32–2.43 Å
O ×2 at 0.5376 0.0639 0.3758; neighbours 3 Mo at 1.92–2.34 Å, 1 Na at 2.54 Å
O ×2 at 0.3253 0.2774 0.2120; neighbours 2 Mo at 1.74–2.32 Å, 1 Na at 3.01 Å
O ×2 at 0.1119 0.5272 0.0752; neighbours 1 Mo at 1.70 Å, 1 Na at 2.31 Å
O ×2 at 0.0997 0.6581 0.4022; neighbours 1 Mo at 1.70 Å, 1 Na at 2.44 Å
O ×2 at 0.4822 0.1560 0.9925; neighbours 3 Mo at 1.92–2.21 Å, 1 Na at 2.81 Å
O ×1 at 0.5000 0.5000 0.0000; neighbours 2 Mo at 1.89 Å
Volume 657.8 Å³ per formula unit, formation energy -2339 kcal/mol

* * *

# Li2XSiO4, X = Cr, Mn, Cu and Zn, space group P2_1/c (No. 14) (±0.03 eV/atom)

Li2CrSiO4: a 5.160 Å; b 11.084 Å; c 7.664 Å; β 129.0 °; volume per formula unit 85.1 Å³; X–O distance 1.99 Å; energy of formation -2.524 eV/atom. Li2MnSiO4: a 5.048 Å; b 10.866 Å; c 7.980 Å; β 128.1 °; volume per formula unit 86.1 Å³; X–O distance 2.02 Å; energy of formation -2.681 eV/atom. Li2CuSiO4: a 5.089 Å; b 10.786 Å; c 7.672 Å; β 129.1 °; volume per formula unit 81.7 Å³; X–O distance 1.91 Å; energy of formation -2.313 eV/atom. Li2ZnSiO4: a 5.006 Å; b 10.583 Å; c 7.949 Å; β 128.4 °; volume per formula unit 82.5 Å³; X–O distance 1.94 Å; energy of formation -2.642 eV/atom.

* * *

# LiJ2Si, J = Ni, Pd and Pt, space group Fm-3m (No. 225) (±0.05 eV/atom)

compound  a (Å)  volume per formula unit (Å³)  formation energy from the elements (eV/atom)
LiNi2Si   5.522  42.1                          -0.473
LiPd2Si   5.870  50.6                          -0.679
LiPt2Si   5.884  50.9                          -0.643